PrHo3 polymorphs (calculated, machine-learned potential, ±7 meV/atom)

a) I4/mmm, 124.0 Å³ per formula unit, relative energy 19 meV/atom
   Pr: 12 Ho at 3.52 Å, 4 Pr at 5.00 Å
   Ho: 8 Ho at 3.52 Å, 4 Pr at 3.52 Å
   Ho: 8 Ho at 3.52 Å, 4 Pr at 3.53 Å

b) P6_3/mmc, 125.3 Å³ per formula unit, relative energy 0 meV/atom
   Pr: 12 Ho at 3.52–3.57 Å, 6 Pr at 5.00 Å
   Ho: 8 Ho at 3.50–3.60 Å, 4 Pr at 3.52–3.57 Å

c) Pm-3m, 124.0 Å³ per formula unit, relative energy 19 meV/atom
   Pr: 12 Ho at 3.53 Å, 6 Pr at 4.99 Å
   Ho: 4 Pr at 3.53 Å, 8 Ho at 3.53 Å